Crystal structures (calculated, ±5 kJ/mol per atom)

Sc3Sb
Space group I4/mmm (No. 139), 8 atoms in the conventional cell
Cell: a = 4.290 Å, c = 9.744 Å
Sc ×4 at 0.5000 0.0000 0.7500; neighbours 8 Sc at 3.03–3.25 Å, 4 Sb at 3.25 Å
Sc ×2 at 0.0000 0.0000 0.5000; neighbours 4 Sb at 3.03 Å, 8 Sc at 3.25 Å
Sb ×2 at 0.0000 0.0000 0.0000; neighbours 12 Sc at 3.03–3.25 Å
Volume 89.6 Å³ per formula unit, formation energy -211 kJ/mol

Sr3CaCo3CuO12
Space group Pma2 (No. 28), 40 atoms in the conventional cell
Cell: a = 7.671 Å, b = 7.522 Å, c = 7.607 Å
Sr ×2 at 0.2500 0.7489 0.2477; neighbours 12 O at 2.51–2.94 Å
Sr ×2 at 0.7500 0.7471 0.2437; neighbours 12 O at 2.50–3.03 Å
Sr ×2 at 0.7500 0.7478 0.7523; neighbours 12 O at 2.50–2.91 Å
Ca ×2 at 0.2500 0.7469 0.7571; neighbours 12 O at 2.41–2.99 Å
Co ×2 at 0.5000 0.5000 0.5022; neighbours 6 O at 1.79–1.95 Å
Co ×2 at 0.5000 0.0000 0.0021; neighbours 6 O at 1.80–2.01 Å
Co ×2 at 0.5000 0.0000 0.5035; neighbours 6 O at 1.78–1.95 Å
Cu ×2 at 0.5000 0.5000 0.9995; neighbours 6 O at 1.92–2.00 Å
O ×4 at 0.4902 0.7616 0.9928; neighbours 1 Co at 1.80 Å, 1 Cu at 1.97 Å, 1 Ca at 2.57 Å, 3 Sr at 2.68–2.76 Å
O ×4 at 0.5431 0.7499 0.4977; neighbours 2 Co at 1.91 Å, 3 Sr at 2.50–2.94 Å, 1 Ca at 2.99 Å
O ×2 at 0.5000 0.5000 0.2626; neighbours 1 Co at 1.82 Å, 1 Cu at 2.00 Å, 4 Sr at 2.67 Å
O ×2 at 0.5000 0.5000 0.7379; neighbours 1 Co at 1.79 Å, 1 Cu at 1.99 Å, 2 Ca at 2.67 Å, 2 Sr at 2.68 Å
O ×2 at 0.5000 0.0000 0.2621; neighbours 2 Co at 1.84–1.98 Å, 4 Sr at 2.69 Å
O ×2 at 0.5000 0.0000 0.7375; neighbours 2 Co at 1.78–2.01 Å, 2 Sr at 2.70 Å, 2 Ca at 2.71 Å
O ×2 at 0.2500 0.4983 0.9948; neighbours 2 Cu at 1.92 Å, 1 Ca at 2.60 Å, 3 Sr at 2.61–2.69 Å
O ×2 at 0.2500 0.5459 0.5095; neighbours 2 Co at 1.95 Å, 1 Ca at 2.41 Å, 3 Sr at 2.51–2.99 Å
O ×2 at 0.2500 0.0074 0.9966; neighbours 2 Co at 1.92 Å, 3 Sr at 2.62–2.73 Å, 1 Ca at 2.68 Å
O ×2 at 0.2500 0.9528 0.5101; neighbours 2 Co at 1.95 Å, 1 Ca at 2.43 Å, 3 Sr at 2.52–3.03 Å
Volume 219.5 Å³ per formula unit, formation energy -3452 kJ/mol

LiVF3
Space group C2/c (No. 15), 40 atoms in the conventional cell
Cell: a = 10.833 Å, b = 9.022 Å, c = 5.613 Å, β = 115.44 °
Li ×8 at 0.3033 0.0723 0.3360; neighbours 4 F at 1.78–1.93 Å
V ×4 at 0.5000 0.4052 0.2500; neighbours 6 F at 2.02–2.13 Å
V ×4 at 0.5000 0.7671 0.2500; neighbours 6 F at 2.02–2.18 Å
F ×8 at 0.1058 0.0823 0.1698; neighbours 1 Li at 1.93 Å, 3 V at 2.12–2.18 Å
F ×8 at 0.3966 0.2469 0.3440; neighbours 1 Li at 1.86 Å, 2 V at 2.02–2.07 Å
F ×8 at 0.3548 0.9217 0.1952; neighbours 2 Li at 1.78–1.85 Å, 1 V at 2.02 Å
Volume 61.9 Å³ per formula unit, formation energy -1425 kJ/mol

Hf6Ni16Ge7
Space group Fm-3m (No. 225), 116 atoms in the conventional cell
Cell: a = 11.526 Å
Hf ×24 at 0.7951 0.0000 0.0000; neighbours 8 Ni at 2.78–2.81 Å, 5 Ge at 2.93–3.40 Å, 4 Hf at 3.34 Å
Ni ×32 at 0.3816 0.3816 0.6184; neighbours 4 Ge at 2.36–2.54 Å, 6 Ni at 2.59–2.73 Å, 3 Hf at 2.81 Å
Ni ×32 at 0.8316 0.1684 0.8316; neighbours 3 Ge at 2.35 Å, 6 Ni at 2.59–2.66 Å, 3 Hf at 2.78 Å
Ge ×24 at 0.2500 0.0000 0.7500; neighbours 8 Ni at 2.35–2.54 Å, 4 Hf at 2.93 Å
Ge ×4 at 0.5000 0.0000 0.0000; neighbours 8 Ni at 2.36 Å, 6 Hf at 3.40 Å
Volume 382.8 Å³ per formula unit, formation energy -1835 kJ/mol

Crystal structure (±0.03 eV/atom)

Na2HgYF6
Space group Fm-3m (No. 225), 40 atoms in the conventional cell
Cell: a = 9.168 Å
Na ×8 at 0.7500 0.2500 0.7500
Y ×4 at 0.5000 0.0000 0.0000
Hg ×4 at 0.0000 0.0000 0.0000
F ×24 at 0.2339 0.0000 0.5000
Volume 192.6 Å³ per formula unit, formation energy -2.754 eV/atom